Crystal structure (calculated, machine-learned potential, ±0.7 kcal/mol per atom)

### Ba2DyInTe5
Space group Cmc2_1 (No. 36), 36 atoms in the conventional cell
Cell: a = 4.512 Å, b = 20.045 Å, c = 14.080 Å
Ba ×4; neighbours 8 Te at 3.46–4.05 Å, 3 Dy at 4.48–4.85 Å, 4 Ba at 4.51–5.34 Å
Ba ×4; neighbours 8 Te at 3.44–3.84 Å, 2 In at 4.39 Å, 4 Ba at 4.51–5.34 Å, 3 Dy at 4.73–5.05 Å
Dy ×4; neighbours 6 Te at 2.98–3.24 Å, 2 In at 3.98 Å, 6 Ba at 4.48–5.05 Å, 2 Dy at 4.51 Å
In ×4; neighbours 4 Te at 2.71–2.87 Å, 2 Dy at 3.98 Å, 2 Ba at 4.39 Å
Te ×4; neighbours 1 Dy at 2.98 Å, 4 Ba at 3.44–3.46 Å
Te ×4; neighbours 2 Dy at 3.03 Å, 3 Ba at 3.49 Å
Te ×4; neighbours 1 In at 2.87 Å, 2 Dy at 3.14 Å, 3 Ba at 3.66–3.70 Å
Te ×4; neighbours 1 In at 2.71 Å, 4 Ba at 3.47–3.53 Å
Te ×4; neighbours 2 In at 2.80 Å, 1 Dy at 3.24 Å, 2 Ba at 3.84–4.05 Å
Volume 318.3 Å³ per formula unit, formation energy -323 kcal/mol